Relaxed crystal structures (computed, ±0.7 kcal/mol per atom)

HfGeP2SO12
Space group P1 (No. 1), 102 atoms in the conventional cell
Cell: a = 8.295 Å, b = 8.297 Å, c = 22.313 Å, α = 89.61 °, β = 89.96 °, γ = 60.11 °
Hf: neighbours 6 O at 1.99–2.19 Å
Ge: neighbours 6 O at 1.79–2.08 Å
P: neighbours 4 O at 1.51–1.54 Å
S: neighbours 4 O at 1.45–1.48 Å
O: neighbours 0 to 1 P at 1.51–1.54 Å, 0 to 1 Ge at 1.79–2.08 Å, 0 to 1 S at 1.45–1.48 Å, 0 to 1 Hf at 1.99–2.19 Å
Volume 221.9 Å³ per formula unit, formation energy -948 kcal/mol

HfSiGeS2O12
Space group P1 (No. 1), 102 atoms in the conventional cell
Cell: a = 8.393 Å, b = 8.397 Å, c = 22.209 Å, α = 90.33 °, β = 90.37 °, γ = 119.07 °
Hf: neighbours 6 O at 1.90–2.24 Å
Si: neighbours 4 O at 1.59–1.64 Å
Ge: neighbours 4 to 6 O at 1.69–2.05 Å
S: neighbours 4 O at 1.42–1.51 Å
O: neighbours 0 to 1 S at 1.42–1.51 Å, 0 to 1 Ge at 1.69–2.05 Å, 0 to 1 Si at 1.59–1.64 Å, 0 to 1 Hf at 1.90–2.24 Å
Volume 228.0 Å³ per formula unit, formation energy -867 kcal/mol